MgEF5 in C2/c (No. 15): E = Cr, Co, Ni and Cu (calculated, machine-learned potential, ±3 kJ/mol per atom)

- MgCrF5: a 8.336 Å, b 6.075 Å, c 7.228 Å, β 115.8 °, E–F distance 1.87 Å, formation energy from the elements -2241 kJ/mol
- MgCoF5: a 8.349 Å, b 6.066 Å, c 7.270 Å, β 116.2 °, E–F distance 1.82 Å, formation energy from the elements -1888 kJ/mol
- MgNiF5: a 8.301 Å, b 5.830 Å, c 7.388 Å, β 117.3 °, E–F distance 1.78 Å, formation energy from the elements -1772 kJ/mol
- MgCuF5: a 8.253 Å, b 6.007 Å, c 7.110 Å, β 115.5 °, E–F distance 1.84 Å, formation energy from the elements -1627 kJ/mol

* * *

Mixtures of solids and their lowest-energy products at 0 K

MgF2 + HF: no products of lower energy found

3 PdF4 + 2 Au = 2 PdF2 + PdAu2F8
Formation energies (kJ/mol): PdF4 -547; Au 0; PdF2 -360; PdAu2F8 -1159.
ΔE = 2×(-360) + 1×(-1159) − 3×(-547) − 2×(0) = -238 ± 30 kJ/mol

MoF6 + Bi = BiF3 + MoF3
Formation energies (kJ/mol): MoF6 -1624.7; Bi 0.0; BiF3 -914.3; MoF3 -924.4.
ΔE = 1×(-914.3) + 1×(-924.4) − 1×(-1624.7) − 1×(0.0) ≈ -214 ± 15 kJ/mol

15 PtTe + 10 Ho = 4 HoPt3 + 3 Ho2Te3 + 3 PtTe2
Formation energies (kJ/mol): PtTe -59.3; Ho 0.0; HoPt3 -393.2; Ho2Te3 -794.7; PtTe2 -114.0.
ΔE = 4×(-393.2) + 3×(-794.7) + 3×(-114.0) − 15×(-59.3) − 10×(0.0) ≈ -3409 ± 150 kJ/mol

3 TiI4 + 4 Sc = 3 Ti + 4 ScI3
Formation energies (kJ/mol): TiI4 -387.91; Sc 0.00; Ti 0.00; ScI3 -501.30.
ΔE = 3×(0.00) + 4×(-501.30) − 3×(-387.91) − 4×(0.00) ≈ -841 ± 40 kJ/mol

ThO2 + Pr: no products of lower energy found

BaS + Ir2S3: no products of lower energy found

Co2S3 + 10 CeS2 = Ce10S19 + 2 CoS2
Formation energies (kJ/mol): Co2S3 -249.60; CeS2 -612.77; Ce10S19 -6103.66; CoS2 -144.22.
ΔE = 1×(-6103.66) + 2×(-144.22) − 1×(-249.60) − 10×(-612.77) ≈ -15 ± 80 kJ/mol

* * *

Reactions of solids, 0 K

3 MgF2 + 2 AlBr3 = 3 MgBr2 + 2 AlF3   −45 ± 3 kcal/mol
Rb2O + Cs2S = Rb2S + Cs2O   −1 ± 3 kcal/mol
3 ZnBr2 + Sc2Te3 = 3 ZnTe + 2 ScBr3   −29 ± 10 kcal/mol
2 NaI + K2Se = Na2Se + 2 KI   −18 ± 5 kcal/mol
2 Mg3N2 + 3 HfSe2 = 6 MgSe + Hf3N4   −178 ± 15 kcal/mol
3 BaF2 + La2Te3 = 3 BaTe + 2 LaF3   −34 ± 10 kcal/mol

* * *

3 MgF2 + Al2S3 → 3 MgS + 2 AlF3
Formation energies (eV): MgF2 -11.684; Al2S3 -6.615; MgS -3.491; AlF3 -15.703.
ΔE = 3×(-3.491) + 2×(-15.703) − 3×(-11.684) − 1×(-6.615) ≈ -0.21 ± 0.3 eV

4 GdBr3 + 3 ZrS2 → 2 Gd2S3 + 3 ZrBr4
Formation energies (eV): GdBr3 -8.4022; ZrS2 -5.2276; Gd2S3 -11.9737; ZrBr4 -7.2228.
ΔE = 2×(-11.9737) + 3×(-7.2228) − 4×(-8.4022) − 3×(-5.2276) ≈ 3.68 ± 0.6 eV

6 NaF + Lu2O3 → 3 Na2O + 2 LuF3
Formation energies (eV): NaF -5.973; Lu2O3 -19.872; Na2O -4.291; LuF3 -17.445.
ΔE = 3×(-4.291) + 2×(-17.445) − 6×(-5.973) − 1×(-19.872) ≈ 7.95 ± 0.3 eV

4 AlCl3 + 3 ZrTe2 → 2 Al2Te3 + 3 ZrCl4
Formation energies (eV): AlCl3 -7.3658; ZrTe2 -3.0795; Al2Te3 -2.8272; ZrCl4 -10.2443.
ΔE = 2×(-2.8272) + 3×(-10.2443) − 4×(-7.3658) − 3×(-3.0795) ≈ 2.31 ± 0.8 eV